## Bond lengths by coordination number (calculated)

bond: Ce–O, Ce–O, Ce–O, Ce–O, Ce–O, Ce–O, Ce–O
neighbours: 5, 6, 7, 8, 9, 10, 12
average length, median (Å): 2.32, 2.23, 2.33, 2.36, 2.53, 2.57, 2.68
average length, middle 80% (Å): 2.13–2.59, 2.17–2.39, 2.28–2.47, 2.32–2.50, 2.39–2.59, 2.41–2.61, 2.50–2.85
crystals: 9, 249, 30, 208, 30, 14, 48
example: LiCe2O3, Ce4Al2O9, LiCeO2, Ce4ThO10, Rb5Cu2CeN12O24, Ba3Ce2C5O15F2, KCeVWO6

* * *

## Lowest-energy products of mixtures of solids, 0 K

Ce2O3 + Ba: no products of lower energy found
TbI3 + Pt: no products of lower energy found
DyN + ScN: no products of lower energy found

* * *

## Crystal structures (±0.03 eV per atom)

Ce20Ti11S44O6
Space group Pmmn (No. 59), 162 atoms in the conventional cell, origin choice 2
Cell: a = 14.178 Å, b = 22.397 Å, c = 10.324 Å
Ce ×8 at 0.4453 0.9696 0.6662; neighbours 9 S at 2.80–3.38 Å
Ce ×4 at 0.2500 0.0321 0.3854; neighbours 8 S at 2.68–3.38 Å, 1 O at 3.30 Å
Ce ×8 at 0.5401 0.6605 0.9507; neighbours 1 O at 2.48 Å, 8 S at 2.91–3.10 Å
Ce ×4 at 0.2500 0.4680 0.9278; neighbours 8 S at 2.81–3.06 Å, 1 O at 3.12 Å
Ce ×8 at 0.0370 0.3356 0.6378; neighbours 1 O at 2.47 Å, 8 S at 2.71–3.21 Å
Ce ×4 at 0.7500 0.1605 0.6368; neighbours 7 S at 2.77–3.08 Å, 1 O at 3.11 Å
Ce ×4 at 0.2500 0.8410 0.9551; neighbours 7 S at 2.79–3.05 Å, 1 O at 2.88 Å
Ti ×4 at 0.6353 0.2500 0.3340; neighbours 6 S at 2.40–2.54 Å
Ti ×8 at 0.6169 0.0621 0.8452; neighbours 1 O at 1.89 Å, 5 S at 2.39–2.54 Å
Ti ×4 at 0.4042 0.2500 0.3392; neighbours 2 O at 1.95 Å, 4 S at 2.34–2.67 Å
Ti ×2 at 0.7500 0.7500 0.8608; neighbours 2 O at 1.96 Å, 4 S at 2.41–2.57 Å
Ti ×2 at 0.2500 0.2500 0.5440; neighbours 2 O at 1.98 Å, 4 S at 2.33–2.61 Å
Ti ×2 at 0.2500 0.2500 0.8415; neighbours 6 S at 2.43–2.51 Å
S ×4 at 0.6149 0.2500 0.5689; neighbours 1 Ti at 2.44 Å, 4 Ce at 2.86–2.97 Å
S ×4 at 0.7500 0.8326 0.3196; neighbours 2 Ti at 2.33–2.49 Å, 2 Ce at 3.05 Å
S ×8 at 0.4105 0.4334 0.5009; neighbours 4 Ce at 2.68–2.81 Å
S ×8 at 0.1133 0.9293 0.9197; neighbours 1 Ti at 2.44 Å, 4 Ce at 2.79–3.01 Å
S ×8 at 0.3813 0.9302 0.3921; neighbours 1 Ti at 2.46 Å, 5 Ce at 2.77–3.38 Å
S ×8 at 0.9389 0.9248 0.1614; neighbours 1 Ti at 2.54 Å, 4 Ce at 2.90–2.99 Å
S ×8 at 0.1167 0.6709 0.1586; neighbours 1 Ti at 2.44 Å, 4 Ce at 2.84–3.10 Å
S ×8 at 0.8809 0.5444 0.8385; neighbours 1 Ti at 2.39 Å, 4 Ce at 2.98–3.06 Å
S ×4 at 0.7500 0.8186 0.6608; neighbours 4 Ti at 2.57–2.67 Å, 1 Ce at 3.38 Å
S ×4 at 0.9211 0.7500 0.1519; neighbours 1 Ti at 2.43 Å, 4 Ce at 2.94–2.96 Å
S ×4 at 0.3858 0.7500 0.8963; neighbours 1 Ti at 2.40 Å, 4 Ce at 2.87–3.02 Å
S ×8 at 0.9907 0.1693 0.3333; neighbours 2 Ti at 2.34–2.54 Å, 3 Ce at 3.02–3.21 Å
S ×4 at 0.7500 0.0106 0.3286; neighbours 4 Ce at 2.80–3.10 Å
S ×4 at 0.7500 0.8358 0.0016; neighbours 2 Ti at 2.41–2.51 Å, 3 Ce at 3.02–3.05 Å
S ×4 at 0.7500 0.1705 0.3392; neighbours 2 Ti at 2.41 Å, 2 Ce at 3.05–3.08 Å
O ×4 at 0.2500 0.9351 0.1448; neighbours 2 Ti at 1.89 Å, 4 Ce at 2.88–3.30 Å
O ×4 at 0.6119 0.7500 0.8491; neighbours 2 Ti at 1.96 Å, 2 Ce at 2.48 Å
O ×4 at 0.1109 0.2500 0.5267; neighbours 2 Ti at 1.95–1.98 Å, 2 Ce at 2.47 Å
Volume 1639.1 Å³ per formula unit, formation energy -186.78 eV per formula unit

---

Ce9Sb5O5
Space group P4/n (No. 85), 38 atoms in the conventional cell, origin choice 2
Cell: a = 10.242 Å, c = 9.182 Å
Ce ×2 at 0.2500 0.2500 0.6682; neighbours 1 O at 2.40 Å, 5 Sb at 3.27 Å
Ce ×8 at 0.8531 0.4531 0.6534; neighbours 1 O at 2.36 Å, 5 Sb at 3.24–3.29 Å
Ce ×8 at 0.4773 0.1696 0.0019; neighbours 4 O at 2.28–2.56 Å, 4 Sb at 3.39–3.81 Å
Sb ×2 at 0.2500 0.2500 0.3104; neighbours 9 Ce at 3.24–3.76 Å
Sb ×8 at 0.1528 0.5529 0.7026; neighbours 8 Ce at 3.25–3.81 Å
O ×2 at 0.2500 0.2500 0.9294; neighbours 5 Ce at 2.40–2.56 Å
O ×8 at 0.5256 0.3716 0.0919; neighbours 4 Ce at 2.28–2.42 Å
Volume 481.6 Å³ per formula unit, formation energy -46.08 eV per formula unit
Same arrangement of atoms: Sm9Sb5O5, Dy9Sb5O5, Pr9Sb5O5, La9Sb5O5

---

Sr2CeSbO6
Space group Fm-3m (No. 225), 40 atoms in the conventional cell
Cell: a = 8.477 Å
Sr ×8 at 0.2500 0.2500 0.7500; neighbours 12 O at 3.00 Å
Ce ×4 at 0.0000 0.0000 0.5000; neighbours 6 O at 2.28 Å
Sb ×4 at 0.0000 0.5000 0.5000; neighbours 6 O at 1.96 Å
O ×24 at 0.7687 0.0000 0.0000; neighbours 1 Sb at 1.96 Å, 1 Ce at 2.28 Å, 4 Sr at 3.00 Å
Volume 152.3 Å³ per formula unit, formation energy -28.63 eV per formula unit
Same arrangement of atoms: K2LiEuCl6, Ba2LaReO6, Ba2MnWO6, Ba2YPaO6

---

SrCeScO4
Space group Cc (No. 9), 28 atoms in the conventional cell
Cell: a = 5.707 Å, b = 12.251 Å, c = 5.804 Å, β = 90.21 °
Sr ×4 at 0.0032 0.8943 0.5134; neighbours 9 O at 2.39–3.36 Å
Ce ×4 at 0.0292 0.6080 0.4840; neighbours 8 O at 2.29–3.37 Å
Sc ×4 at 0.5054 0.7485 0.4973; neighbours 6 O at 2.03–2.24 Å
O ×4 at 0.2538 0.7377 0.7485; neighbours 2 Sc at 2.03–2.05 Å, 2 Ce at 2.55–2.81 Å, 2 Sr at 2.64–2.75 Å
O ×4 at 0.2633 0.7799 0.2376; neighbours 2 Sc at 2.05–2.08 Å, 2 Ce at 2.52–2.88 Å, 2 Sr at 2.60–2.85 Å
O ×4 at 0.9426 0.9161 0.9389; neighbours 1 Sc at 2.08 Å, 3 Sr at 2.39–3.36 Å, 2 Ce at 2.39–3.37 Å
O ×4 at 0.0057 0.5728 0.0789; neighbours 1 Sc at 2.24 Å, 2 Ce at 2.29–2.39 Å, 2 Sr at 2.89–2.92 Å
Volume 101.5 Å³ per formula unit, formation energy -25.52 eV per formula unit

---

Ce4Se3O4
Space group Amm2 (No. 38), 22 atoms in the conventional cell
Cell: a = 8.482 Å, b = 4.011 Å, c = 12.884 Å
Ce ×4 at 0.7638 0.5000 0.1865; neighbours 4 O at 2.37–2.40 Å, 4 Se at 3.15–3.26 Å
Ce ×2 at 0.5000 0.0000 0.0184; neighbours 4 O at 2.35–2.38 Å, 4 Se at 3.14 Å
Ce ×2 at 0.0000 0.5000 0.4995; neighbours 4 O at 2.31–2.37 Å, 7 Se at 3.15–4.05 Å
Se ×4 at 0.3543 0.0000 0.3578; neighbours 1 Se at 2.47 Å, 6 Ce at 3.14–4.05 Å
Se ×2 at 0.0000 0.0000 0.3112; neighbours 7 Ce at 3.15–4.02 Å
O ×2 at 0.0000 0.5000 0.0882; neighbours 4 Ce at 2.31–2.37 Å
O ×4 at 0.2440 0.0000 0.0890; neighbours 4 Ce at 2.35–2.37 Å
O ×2 at 0.5000 0.5000 0.1182; neighbours 4 Ce at 2.38–2.40 Å
Volume 219.2 Å³ per formula unit, formation energy -34.45 eV per formula unit

---

Ce2SeO2
Space group I4/mmm (No. 139), 10 atoms in the conventional cell
Cell: a = 3.946 Å, c = 12.463 Å
Ce ×4 at 0.0000 0.0000 0.3486; neighbours 4 O at 2.32 Å, 4 Se at 3.37 Å
Se ×2 at 0.5000 0.5000 0.5000; neighbours 8 Ce at 3.37 Å
O ×4 at 0.0000 0.5000 0.2500; neighbours 4 Ce at 2.32 Å
Volume 97.0 Å³ per formula unit, formation energy -16.95 eV per formula unit
Same arrangement of atoms: Nd2TeO2

* * *

## CeTO3 (Pm-3m), T = V, Mn, Fe and Ni (±3 kJ/mol per atom)

| compound | a (Å) | volume per formula unit (Å³) | T–O distance (Å) | formation energy from the elements (kJ/mol) |
| --- | --- | --- | --- | --- |
| CeVO3 | 3.865 | 57.7 | 1.93 | −1535 |
| CeMnO3 | 3.858 | 57.4 | 1.93 | −1409 |
| CeFeO3 | 3.880 | 58.4 | 1.94 | −1316 |
| CeNiO3 | 3.775 | 53.8 | 1.89 | −1191 |

* * *

## Coordination of Ce by O alone, 1109 crystal sites

8: share 36%. 6: share 32%. 7: share 9%. 9: share 9%. 12: share 7%. 10: share 5%. other: share 3%.

* * *

## Lowest-energy products of mixtures of solids, 0 K

CeO2 + Lu2O3: no products of lower energy found
VF5 + ReF7: no products of lower energy found
CF4 + XeF4: no products of lower energy found
BaCl2 + MoCl4: no products of lower energy found
Rb2Te + Tb: no products of lower energy found
WBr6 + 6 Ag ⟶ W + 6 AgBr   -64 ± 6 kcal/mol
Ca3N2 + 2 Ce ⟶ 3 Ca + 2 CeN   -50 ± 14 kcal/mol
K2Te + Tl: no products of lower energy found
IrF4 + Zr ⟶ Ir + ZrF4   -299 ± 3 kcal/mol
CsBr + ZrBr4: no products of lower energy found

* * *

## CePO4 polymorphs (±0.9 kcal/mol)

a) P6_222, 94.0 Å³ per formula unit, energy above the lowest 6.6 kcal/mol
   Ce: 8 O at 2.43–2.56 Å
   P: 4 O at 1.53 Å
   O: 1 P at 1.53 Å, 2 Ce at 2.43–2.56 Å

b) P2_1/c, 74.1 Å³ per formula unit, energy above the lowest 0.0 kcal/mol
   Ce: 10 O at 2.44–3.17 Å
   P: 4 O at 1.53–1.55 Å
   O: 1 P at 1.53 Å, 2 Ce at 2.44–2.51 Å
   O: 1 P at 1.54 Å, 3 Ce at 2.46–3.17 Å
   O: 1 P at 1.53 Å, 2 Ce at 2.45–2.51 Å
   O: 1 P at 1.55 Å, 3 Ce at 2.55–2.77 Å

c) P6_422, 94.0 Å³ per formula unit, energy above the lowest 6.6 kcal/mol
   Ce: 8 O at 2.43–2.56 Å
   P: 4 O at 1.53 Å
   O: 1 P at 1.53 Å, 2 Ce at 2.43–2.56 Å

d) I4_1/amd, 79.5 Å³ per formula unit, energy above the lowest 5.2 kcal/mol
   Ce: 8 O at 2.43–2.49 Å
   P: 4 O at 1.54 Å
   O: 1 P at 1.54 Å, 2 Ce at 2.43–2.49 Å

* * *

## CeR4P12 (Im-3), R = Fe, Ru and Os (±0.05 eV per atom)

| compound | a (Å) | volume per formula unit (Å³) | R–P distance (Å) | energy of formation (eV per formula unit) |
| --- | --- | --- | --- | --- |
| CeFe4P12 | 7.768 | 234.3 | 2.24 | -10.92 |
| CeRu4P12 | 8.026 | 258.5 | 2.34 | -12.68 |
| CeOs4P12 | 8.059 | 261.7 | 2.35 | -11.49 |

* * *

## CeP3O14 polymorphs (±3 kcal/mol)

a) P2_12_12_1, 261.4 Å³ per formula unit, energy above the lowest 250.5 kcal/mol; a = 6.671 Å, b = 11.948 Å, c = 13.119 Å
   Ce: 9 O at 2.20–3.24 Å
   P: 2 to 4 O at 1.49–1.67 Å, 0 to 1 P at 2.25 Å
   O: 0 to 1 O at 1.21–1.41 Å, 0 to 2 P at 1.49–1.67 Å, 0 to 1 Ce at 2.20–3.24 Å

b) P2_12_12, 273.0 Å³ per formula unit, energy above the lowest 0.0 kcal/mol; a = 12.875 Å, b = 12.961 Å, c = 6.545 Å
   Ce: 9 O at 2.29–2.89 Å
   P: 4 O at 1.48–1.60 Å
   O: 0 to 2 P at 1.48–1.60 Å, 0 to 1 Ce at 2.29–2.89 Å, 0 to 2 O at 1.21–1.37 Å

* * *

## CeP2 polymorphs (±0.5 kcal/mol)

a) Cc, 65.1 Å³ per formula unit, energy above the lowest 0.9 kcal/mol
   Ce: 9 to 10 P at 2.90–3.58 Å, 8 to 9 Ce at 3.78–4.99 Å
   P: 1 to 2 P at 2.19–2.30 Å, 4 to 5 Ce at 2.90–3.58 Å
b) P2_1/c, 64.3 Å³ per formula unit, energy above the lowest 0.0 kcal/mol
   Ce: 10 P at 2.91–3.83 Å, 6 Ce at 3.89–4.48 Å
   P: 1 to 2 P at 2.22–2.26 Å, 5 Ce at 2.91–3.83 Å